## Relaxed crystal structures (computed, ±1.2 kcal/mol per atom)

### BaCaSbF7
Space group P2_1/c (No. 14), 40 atoms in the conventional cell
Cell: a = 6.060 Å, b = 10.366 Å, c = 10.050 Å, β = 95.16 °
Ba ×4 at 0.2160 0.3354 0.4968; neighbours 11 F at 2.60–3.46 Å
Ca ×4 at 0.8361 0.4318 0.1388; neighbours 7 F at 2.26–2.39 Å
Sb ×4 at 0.2686 0.6239 0.2141; neighbours 5 F at 1.97–2.26 Å
F ×4 at 0.4281 0.4146 0.8398; neighbours 1 Sb at 2.00 Å, 1 Ca at 2.28 Å, 1 Ba at 3.35 Å
F ×4 at 0.1500 0.0884 0.5253; neighbours 2 Ca at 2.31 Å, 1 Ba at 2.61 Å
F ×4 at 0.9886 0.7521 0.2683; neighbours 1 Sb at 2.26 Å, 1 Ca at 2.30 Å, 2 Ba at 2.91–2.96 Å
F ×4 at 0.5895 0.4421 0.6061; neighbours 1 Sb at 2.05 Å, 2 Ba at 2.67–2.83 Å
F ×4 at 0.2534 0.7787 0.5302; neighbours 1 Sb at 2.10 Å, 1 Ca at 2.35 Å, 2 Ba at 3.07–3.46 Å
F ×4 at 0.4193 0.7834 0.2776; neighbours 1 Sb at 1.97 Å, 1 Ca at 2.39 Å, 1 Ba at 3.26 Å
F ×4 at 0.0608 0.9874 0.1468; neighbours 1 Ca at 2.26 Å, 2 Ba at 2.60–2.63 Å
Volume 157.2 Å³ per formula unit, formation energy -794 kcal/mol

### SrNi3P4O14
Space group P2_1/c (No. 14), 44 atoms in the conventional cell
Cell: a = 7.380 Å, b = 7.626 Å, c = 9.409 Å, β = 112.18 °
Sr ×2 at 0.5000 0.5000 0.0000; neighbours 10 O at 2.54–3.30 Å
Ni ×2 at 0.0000 0.5000 0.0000; neighbours 6 O at 2.04–2.11 Å
Ni ×4 at 0.1844 0.1260 0.0259; neighbours 6 O at 2.03–2.18 Å
P ×4 at 0.6024 0.9409 0.2009; neighbours 4 O at 1.51–1.59 Å
P ×4 at 0.8881 0.2041 0.1937; neighbours 4 O at 1.50–1.59 Å
O ×4 at 0.8446 0.3772 0.1109; neighbours 1 P at 1.50 Å, 1 Ni at 2.05 Å, 1 Sr at 2.54 Å
O ×4 at 0.2682 0.3819 0.1350; neighbours 1 P at 1.54 Å, 2 Ni at 2.11–2.18 Å, 1 Sr at 2.64 Å
O ×4 at 0.6241 0.8191 0.0824; neighbours 1 P at 1.51 Å, 1 Ni at 2.07 Å, 1 Sr at 2.61 Å
O ×4 at 0.6799 0.1294 0.1774; neighbours 2 P at 1.59 Å, 1 Sr at 3.30 Å
O ×4 at 0.3976 0.5214 0.6927; neighbours 1 P at 1.51 Å, 1 Ni at 2.08 Å, 1 Sr at 2.70 Å
O ×4 at 0.0019 0.7892 0.6338; neighbours 1 P at 1.52 Å, 2 Ni at 2.03 Å
O ×4 at 0.9732 0.4255 0.6130; neighbours 1 P at 1.52 Å, 2 Ni at 2.05 Å
Volume 245.2 Å³ per formula unit, formation energy -1225 kcal/mol

### Mg14MoAl
Space group Amm2 (No. 38), 32 atoms in the conventional cell
Cell: a = 10.113 Å, b = 6.129 Å, c = 10.825 Å
Mg ×2 at 0.0000 0.5000 0.6660; neighbours 12 Mg at 3.06–3.21 Å
Mg ×2 at 0.0000 0.0000 0.6674; neighbours 12 Mg at 3.06–3.19 Å
Mg ×4 at 0.5000 0.7500 0.4154; neighbours 8 Mg at 3.02–3.10 Å, 2 Al at 3.07–3.15 Å, 2 Mo at 3.08–3.14 Å
Mg ×4 at 0.0000 0.7482 0.4187; neighbours 12 Mg at 3.04–3.22 Å
Mg ×8 at 0.2638 0.7554 0.5857; neighbours 1 Mo at 2.96 Å, 1 Al at 3.00 Å, 10 Mg at 3.00–3.22 Å
Mg ×4 at 0.2487 0.0000 0.3317; neighbours 11 Mg at 3.07–3.14 Å, 1 Al at 3.09 Å
Mg ×4 at 0.2579 0.5000 0.3277; neighbours 1 Mo at 2.99 Å, 11 Mg at 3.02–3.20 Å
Al ×2 at 0.5000 0.5000 0.6692; neighbours 10 Mg at 3.00–3.15 Å, 2 Mo at 3.06 Å
Mo ×2 at 0.5000 0.0000 0.6690; neighbours 10 Mg at 2.96–3.14 Å, 2 Al at 3.06 Å
Volume 335.5 Å³ per formula unit, formation energy 36 kcal/mol

### Na2CrCl4
Space group P2_1/c (No. 14), 14 atoms in the conventional cell
Cell: a = 3.893 Å, b = 11.505 Å, c = 6.878 Å, β = 92.01 °
Na ×4 at 0.5128 0.6807 0.4086; neighbours 7 Cl at 2.76–3.31 Å
Cr ×2 at 0.0000 0.5000 0.0000; neighbours 6 Cl at 2.40–2.82 Å
Cl ×4 at 0.5535 0.9530 0.2580; neighbours 2 Cr at 2.42–2.82 Å, 3 Na at 2.85–3.31 Å
Cl ×4 at 0.0086 0.8037 0.6174; neighbours 1 Cr at 2.40 Å, 4 Na at 2.76–2.85 Å
Volume 153.9 Å³ per formula unit, formation energy -294 kcal/mol

### Li7Nb8O24
Space group P-1 (No. 2), 78 atoms in the conventional cell
Cell: a = 7.474 Å, b = 9.125 Å, c = 13.596 Å, α = 90.57 °, β = 104.75 °, γ = 109.14 °
Li ×2 at 0.5793 0.8067 0.7528; neighbours 6 O at 1.96–2.43 Å
Li ×2 at 0.6913 0.1797 0.6342; neighbours 6 O at 1.99–2.41 Å
Li ×2 at 0.2103 0.1925 0.6390; neighbours 6 O at 1.98–2.27 Å
Li ×2 at 0.2149 0.9694 0.9924; neighbours 4 O at 1.92–2.45 Å
Li ×2 at 0.3276 0.3531 0.8705; neighbours 4 O at 1.94–2.39 Å
Li ×2 at 0.9335 0.4050 0.8731; neighbours 4 O at 1.91–2.22 Å
Li ×2 at 0.6714 0.4461 0.4855; neighbours 6 O at 2.02–2.39 Å
Nb ×2 at 0.7000 0.8235 0.5530; neighbours 6 O at 1.85–2.14 Å
Nb ×2 at 0.4669 0.0845 0.8182; neighbours 6 O at 1.87–2.13 Å
Nb ×2 at 0.0596 0.4529 0.6719; neighbours 6 O at 1.85–2.20 Å
Nb ×2 at 0.1693 0.2900 0.0602; neighbours 6 O at 1.87–2.21 Å
Nb ×2 at 0.9588 0.0613 0.8000; neighbours 6 O at 1.85–2.15 Å
Nb ×2 at 0.5840 0.4595 0.6929; neighbours 6 O at 1.87–2.13 Å
Nb ×2 at 0.6701 0.3066 0.0779; neighbours 6 O at 1.84–2.26 Å
Nb ×2 at 0.2075 0.8299 0.5744; neighbours 6 O at 1.84–2.17 Å
O ×2 at 0.4788 0.2679 0.5780; neighbours 2 Nb at 1.92–2.13 Å, 3 Li at 2.00–2.39 Å
O ×2 at 0.6398 0.5898 0.5915; neighbours 2 Nb at 1.87–2.13 Å, 2 Li at 2.05–2.21 Å
O ×2 at 0.8185 0.4121 0.7317; neighbours 2 Nb at 1.89–2.09 Å, 2 Li at 1.91–2.27 Å
O ×2 at 0.0883 0.6577 0.6500; neighbours 2 Nb at 1.85–1.97 Å
O ×2 at 0.2677 0.9932 0.6715; neighbours 2 Nb at 1.84–2.13 Å, 1 Li at 2.03 Å
O ×2 at 0.2105 0.5115 0.8282; neighbours 2 Nb at 1.89–2.11 Å, 2 Li at 1.94–2.22 Å
O ×2 at 0.4458 0.7906 0.6069; neighbours 2 Nb at 1.88–2.14 Å, 2 Li at 1.96–2.27 Å
O ×2 at 0.4133 0.8446 0.8392; neighbours 2 Nb at 1.84–2.13 Å, 1 Li at 2.01 Å
O ×2 at 0.6751 0.0790 0.7669; neighbours 2 Nb at 1.87–2.11 Å, 2 Li at 2.05–2.34 Å
O ×2 at 0.5713 0.6645 0.9846; neighbours 2 Nb at 1.89–2.09 Å, 1 Li at 1.95 Å
O ×2 at 0.8367 0.8852 0.7028; neighbours 2 Nb at 1.88–2.01 Å, 1 Li at 2.11 Å
O ×2 at 0.8462 0.9119 0.9075; neighbours 2 Nb at 1.87–2.15 Å, 2 Li at 1.96–2.43 Å
O ×2 at 0.0306 0.2176 0.7173; neighbours 2 Nb at 1.85–2.20 Å, 2 Li at 1.98–2.41 Å
O ×2 at 0.0315 0.2367 0.9194; neighbours 2 Nb at 1.90–2.10 Å, 2 Li at 1.95–2.39 Å
O ×2 at 0.2908 0.4456 0.6419; neighbours 2 Nb at 1.89–2.08 Å, 2 Li at 2.04–2.18 Å
O ×2 at 0.2066 0.0445 0.8593; neighbours 2 Nb at 1.88–2.08 Å, 1 Li at 1.93 Å
O ×2 at 0.4594 0.2813 0.7803; neighbours 2 Nb at 1.89–2.13 Å, 2 Li at 1.98–2.23 Å
O ×2 at 0.6380 0.6121 0.8006; neighbours 2 Nb at 1.88–2.05 Å, 1 Li at 2.04 Å
O ×2 at 0.6085 0.1410 0.9556; neighbours 2 Nb at 1.87–2.09 Å, 1 Li at 1.92 Å
O ×2 at 0.7917 0.4646 0.9660; neighbours 1 Li at 2.01 Å, 2 Nb at 2.21–2.26 Å
O ×2 at 0.0540 0.7057 0.9039; neighbours 2 Nb at 1.87–2.05 Å, 1 Li at 2.45 Å
O ×2 at 0.0797 0.1729 0.4866; neighbours 2 Nb at 1.85–2.09 Å, 1 Li at 2.03 Å
O ×2 at 0.1225 0.6479 0.4504; neighbours 2 Nb at 1.86–2.17 Å, 2 Li at 2.02–2.27 Å
O ×2 at 0.2826 0.9663 0.4670; neighbours 2 Nb at 1.91–2.00 Å, 1 Li at 1.99 Å
Volume 421.4 Å³ per formula unit, formation energy -2426 kcal/mol

### CaW2O4
Space group P1 (No. 1), 56 atoms in the conventional cell
Cell: a = 5.748 Å, b = 6.471 Å, c = 20.882 Å, α = 88.76 °, β = 82.46 °, γ = 64.18 °
Ca ×1 at 0.5239 0.5265 0.0064; neighbours 6 O at 2.16–2.41 Å
Ca ×1 at 0.9519 0.6484 0.1137; neighbours 8 O at 2.18–2.94 Å
Ca ×1 at 0.9266 0.8613 0.2602; neighbours 5 O at 2.19–2.77 Å
Ca ×1 at 0.3663 0.8450 0.3688; neighbours 6 O at 2.24–2.44 Å
Ca ×1 at 0.6356 0.1387 0.6276; neighbours 6 O at 2.25–2.45 Å
Ca ×1 at 0.5073 0.4850 0.4980; neighbours 6 O at 2.26–2.38 Å
Ca ×1 at 0.9021 0.4270 0.8745; neighbours 6 O at 2.17–2.60 Å
Ca ×1 at 0.7528 0.7899 0.7569; neighbours 6 O at 2.26–2.41 Å
W ×1 at 0.1689 0.1267 0.1216; neighbours 6 O at 2.04–2.15 Å, 3 W at 2.60–2.75 Å
W ×1 at 0.2753 0.2300 0.2363; neighbours 6 O at 2.10–2.14 Å, 3 W at 2.57–2.71 Å
W ×1 at 0.5871 0.1784 0.1317; neighbours 6 O at 2.04–2.19 Å, 3 W at 2.57–2.70 Å
W ×1 at 0.2924 0.0685 0.5235; neighbours 4 O at 1.96–2.76 Å, 1 W at 2.39 Å
W ×1 at 0.3453 0.3432 0.3720; neighbours 6 O at 1.94–2.18 Å, 1 W at 2.45 Å
W ×1 at 0.5726 0.4609 0.2269; neighbours 3 O at 1.90–1.96 Å, 2 W at 2.70 Å
W ×1 at 0.5221 0.3709 0.7774; neighbours 4 O at 1.99–2.58 Å, 1 W at 2.41 Å
W ×1 at 0.9195 0.3414 0.3716; neighbours 6 O at 2.05–2.18 Å, 1 W at 2.45 Å
W ×1 at 0.6745 0.6333 0.6278; neighbours 6 O at 1.91–2.21 Å, 1 W at 2.53 Å
W ×1 at 0.7388 0.8956 0.4764; neighbours 4 O at 1.96–2.61 Å, 1 W at 2.39 Å
W ×1 at 0.1168 0.6288 0.6279; neighbours 6 O at 2.06–2.18 Å, 1 W at 2.53 Å
W ×1 at 0.3494 0.9242 0.8885; neighbours 6 O at 2.08–2.16 Å, 3 W at 2.53–2.69 Å
W ×1 at 0.9163 0.9122 0.8873; neighbours 6 O at 1.95–2.26 Å, 2 W at 2.53–2.60 Å
W ×1 at 0.9780 0.1774 0.7353; neighbours 4 O at 1.92–2.73 Å, 1 W at 2.41 Å
W ×1 at 0.0134 0.0312 0.9951; neighbours 6 O at 2.06–2.18 Å, 3 W at 2.56–2.63 Å
W ×1 at 0.4460 0.0508 0.9999; neighbours 6 O at 2.05–2.23 Å, 3 W at 2.56–2.75 Å
O ×1 at 0.7605 0.9305 0.0513; neighbours 3 W at 2.06–2.16 Å, 1 Ca at 2.18 Å
O ×1 at 0.9400 0.9713 0.1597; neighbours 2 W at 2.04 Å, 2 Ca at 2.20–2.29 Å
O ×1 at 0.2948 0.8536 0.0578; neighbours 3 W at 2.04–2.13 Å, 2 Ca at 2.16–2.94 Å
O ×1 at 0.8363 0.3017 0.0712; neighbours 3 W at 2.15–2.18 Å, 2 Ca at 2.34–2.79 Å
O ×1 at 0.4871 0.9307 0.1742; neighbours 3 W at 2.07–2.15 Å, 1 Ca at 2.65 Å
O ×1 at 0.0775 0.0831 0.2992; neighbours 2 W at 2.08–2.10 Å, 2 Ca at 2.19–2.36 Å
O ×1 at 0.9299 0.3945 0.1915; neighbours 3 W at 1.95–2.13 Å, 1 Ca at 2.32 Å
O ×1 at 0.1764 0.1956 0.4371; neighbours 3 W at 2.03–2.05 Å, 1 Ca at 2.44 Å
O ×1 at 0.5245 0.0661 0.3069; neighbours 2 W at 2.06–2.12 Å, 2 Ca at 2.20–2.30 Å
O ×1 at 0.3162 0.3374 0.0658; neighbours 3 W at 2.12–2.15 Å, 2 Ca at 2.30 Å
O ×1 at 0.0819 0.5057 0.3073; neighbours 3 W at 2.07–2.14 Å, 1 Ca at 2.32 Å
O ×1 at 0.2961 0.5032 0.1796; neighbours 3 W at 1.90–2.19 Å, 2 Ca at 2.39–2.77 Å
O ×1 at 0.2825 0.3320 0.5700; neighbours 2 W at 1.96–2.06 Å, 2 Ca at 2.34 Å
O ×1 at 0.6916 0.1744 0.4199; neighbours 3 W at 2.07–2.18 Å, 1 Ca at 2.38 Å
O ×1 at 0.2143 0.6213 0.4259; neighbours 2 W at 1.94–2.61 Å, 2 Ca at 2.24–2.28 Å
O ×1 at 0.4315 0.4961 0.6873; neighbours 3 W at 2.07–2.21 Å, 1 Ca at 2.38 Å
O ×1 at 0.7868 0.3673 0.5723; neighbours 2 W at 1.91–2.76 Å, 2 Ca at 2.25 Å
O ×1 at 0.5948 0.4744 0.3195; neighbours 3 W at 1.96–2.14 Å, 1 Ca at 2.35 Å
O ×1 at 0.3370 0.7871 0.5747; neighbours 3 W at 2.03–2.19 Å, 1 Ca at 2.33 Å
O ×1 at 0.7271 0.6489 0.4260; neighbours 2 W at 1.96–2.08 Å, 2 Ca at 2.36 Å
O ×1 at 0.9517 0.4519 0.6861; neighbours 3 W at 1.99–2.07 Å, 1 Ca at 2.41 Å
O ×1 at 0.5351 0.6259 0.8256; neighbours 2 W at 1.99–2.13 Å, 2 Ca at 2.30–2.32 Å
O ×1 at 0.4781 0.9067 0.6812; neighbours 2 W at 1.91–2.73 Å, 2 Ca at 2.26 Å
O ×1 at 0.6790 0.7602 0.9389; neighbours 3 W at 2.10–2.17 Å, 2 Ca at 2.32–2.41 Å
O ×1 at 0.0539 0.6514 0.8254; neighbours 2 W at 1.95–2.58 Å, 2 Ca at 2.17–2.26 Å
O ×1 at 0.8543 0.7782 0.5623; neighbours 3 W at 2.01–2.07 Å, 1 Ca at 2.45 Å
O ×1 at 0.5638 0.0901 0.8355; neighbours 3 W at 2.11–2.26 Å, 1 Ca at 2.34 Å
O ×1 at 0.9845 0.9296 0.6847; neighbours 2 W at 1.92–2.09 Å, 2 Ca at 2.31–2.34 Å
O ×1 at 0.2021 0.7188 0.9425; neighbours 3 W at 2.06–2.10 Å, 1 Ca at 2.31 Å
O ×1 at 0.6867 0.2063 0.9459; neighbours 3 W at 2.09–2.23 Å, 2 Ca at 2.21–2.60 Å
O ×1 at 0.0839 0.0688 0.8231; neighbours 3 W at 2.02–2.08 Å, 1 Ca at 2.31 Å
O ×1 at 0.1569 0.2420 0.9462; neighbours 3 W at 2.05–2.16 Å, 1 Ca at 2.19 Å
Volume 86.6 Å³ per formula unit, formation energy -311 kcal/mol

### K2Te2O5
Space group P2_1/c (No. 14), 36 atoms in the conventional cell
Cell: a = 7.681 Å, b = 15.109 Å, c = 5.427 Å, β = 93.95 °
K ×4 at 0.3727 0.5674 0.2642; neighbours 8 O at 2.70–3.26 Å
K ×4 at 0.1197 0.6815 0.7358; neighbours 7 O at 2.66–3.05 Å
Te ×4 at 0.5853 0.6836 0.7998; neighbours 4 O at 1.83–2.18 Å
Te ×4 at 0.8790 0.5628 0.2487; neighbours 3 O at 1.85–1.91 Å
O ×4 at 0.0533 0.6458 0.2247; neighbours 1 Te at 1.85 Å, 4 K at 2.66–2.84 Å
O ×4 at 0.6831 0.6370 0.1628; neighbours 2 Te at 1.91–2.18 Å, 1 K at 2.70 Å
O ×4 at 0.8566 0.5613 0.5863; neighbours 1 Te at 1.85 Å, 2 K at 2.78 Å
O ×4 at 0.4460 0.7438 0.4978; neighbours 2 Te at 1.91–2.10 Å, 4 K at 2.99–3.26 Å
O ×4 at 0.4353 0.9103 0.2653; neighbours 1 Te at 1.83 Å, 4 K at 2.75–2.80 Å
Volume 157.1 Å³ per formula unit, formation energy -322 kcal/mol

### Rb2Pd3S4
Space group Fmmm (No. 69), 36 atoms in the conventional cell
Cell: a = 6.199 Å, b = 10.501 Å, c = 13.168 Å
Rb ×8 at 0.5000 0.0000 0.3410; neighbours 8 S at 3.44–3.61 Å
Pd ×8 at 0.2500 0.2500 0.5000; neighbours 4 S at 2.35 Å
Pd ×4 at 0.0000 0.0000 0.5000; neighbours 4 S at 2.34 Å
S ×16 at 0.0000 0.1681 0.3833; neighbours 3 Pd at 2.34 Å, 4 Rb at 3.44–3.61 Å
Volume 214.3 Å³ per formula unit, formation energy -172 kcal/mol